Crystal structure (calculated, machine-learned potential, ±0.03 eV per atom)

LiCuCO3
Space group C2/m (No. 12), 24 atoms in the conventional cell
Cell: a = 6.663 Å, b = 5.278 Å, c = 8.393 Å, β = 110.09 °
Li ×4 at 0.3131 0.5000 0.8634
Cu ×4 at 0.7500 0.2500 0.5000
C ×4 at 0.1855 0.0000 0.7742
O ×8 at 0.2130 0.7865 0.7078
O ×4 at 0.1294 0.0000 0.9023
Volume 69.3 Å³ per formula unit, formation energy -9.31 eV per formula unit

---

### LiCuCO3
Space group Ibca (No. 73), 48 atoms in the conventional cell
Cell: a = 5.548 Å, b = 5.680 Å, c = 16.215 Å
Li ×8 at 0.7578 0.0000 0.7500; neighbours 6 O at 2.00–2.43 Å
Cu ×8 at 0.2500 0.3684 0.5000; neighbours 2 O at 1.85 Å
C ×8 at 0.0000 0.2500 0.6448; neighbours 3 O at 1.27–1.30 Å
O ×16 at 0.1564 0.3789 0.6091; neighbours 1 C at 1.27 Å, 1 Cu at 1.85 Å, 1 Li at 2.43 Å
O ×8 at 0.0000 0.2500 0.7248; neighbours 1 C at 1.30 Å, 4 Li at 2.00–2.06 Å
Volume 63.9 Å³ per formula unit, formation energy -9.24 eV per formula unit